Relaxed crystal structures (calculated, from a machine-learned potential, ±0.05 eV per atom)

SrAlSi4N7
Space group Pna2_1 (No. 33), 104 atoms in the conventional cell
Cell: a = 11.695 Å, b = 21.052 Å, c = 4.925 Å
Sr ×4 at 0.2281 0.5102 0.9349; neighbours 10 N at 2.42–3.39 Å
Sr ×4 at 0.1520 0.2979 0.4621; neighbours 10 N at 2.57–3.31 Å
Al ×4 at 0.6618 0.3485 0.2321; neighbours 4 N at 1.79–1.84 Å
Al ×4 at 0.6631 0.3498 0.7400; neighbours 4 N at 1.81–1.85 Å
Si ×4 at 0.9647 0.6102 0.4581; neighbours 4 N at 1.66–1.81 Å
Si ×4 at 0.9308 0.1996 0.4687; neighbours 4 N at 1.65–1.78 Å
Si ×4 at 0.8116 0.1393 0.9488; neighbours 4 N at 1.67–1.78 Å
Si ×4 at 0.9006 0.3471 0.4712; neighbours 4 N at 1.66–1.78 Å
Si ×4 at 0.4978 0.5443 0.4583; neighbours 4 N at 1.65–1.77 Å
Si ×4 at 0.9393 0.5330 0.9572; neighbours 4 N at 1.69–1.80 Å
Si ×4 at 0.1615 0.9345 0.9456; neighbours 4 N at 1.71–1.78 Å
Si ×4 at 0.1386 0.7233 0.4694; neighbours 4 N at 1.67–1.77 Å
N ×4 at 0.1307 0.7944 0.2900; neighbours 3 Si at 1.74 Å, 1 Sr at 3.01 Å
N ×4 at 0.0859 0.7267 0.8028; neighbours 3 Si at 1.76 Å, 1 Sr at 2.94 Å
N ×4 at 0.0013 0.6016 0.8051; neighbours 3 Si at 1.77 Å, 2 Sr at 2.88–3.34 Å
N ×4 at 0.7045 0.0327 0.4255; neighbours 2 Si at 1.69–1.71 Å, 2 Sr at 2.59–2.68 Å
N ×4 at 0.5113 0.0334 0.8016; neighbours 3 Si at 1.79–1.81 Å, 2 Sr at 2.78–3.37 Å
N ×4 at 0.9311 0.8151 0.9876; neighbours 1 Si at 1.65 Å, 2 Al at 1.81 Å, 1 Sr at 2.57 Å
N ×4 at 0.3462 0.3577 0.2967; neighbours 3 Si at 1.76–1.78 Å, 1 Sr at 2.72 Å
N ×4 at 0.7216 0.2927 0.9857; neighbours 1 Si at 1.67 Å, 2 Al at 1.83 Å, 2 Sr at 3.13–3.31 Å
N ×4 at 0.9442 0.0209 0.2755; neighbours 3 Si at 1.76–1.77 Å, 1 Sr at 3.10 Å
N ×4 at 0.1099 0.0943 0.9920; neighbours 1 Si at 1.65 Å, 2 Al at 1.79–1.82 Å, 1 Sr at 3.39 Å
N ×4 at 0.7317 0.8755 0.9810; neighbours 1 Si at 1.66 Å, 2 Al at 1.84 Å, 1 Sr at 2.42 Å
N ×4 at 0.5512 0.8329 0.3002; neighbours 3 Si at 1.74–1.77 Å, 1 Sr at 2.99 Å
N ×4 at 0.8798 0.0736 0.7880; neighbours 3 Si at 1.76–1.78 Å, 1 Sr at 2.60 Å
N ×4 at 0.6706 0.1321 0.9116; neighbours 2 Si at 1.66 Å, 3 Sr at 2.67–3.09 Å
Volume 151.6 Å³ per formula unit, formation energy -17.25 eV per formula unit

---

Cu2OF2
Space group P1 (No. 1), 40 atoms in the conventional cell
Cell: a = 8.202 Å, b = 8.259 Å, c = 8.318 Å, α = 107.89 °, β = 110.63 °, γ = 108.17 °
Cu ×1 at 0.3398 0.0481 0.8284; neighbours 2 F at 1.88–2.01 Å, 2 O at 1.91 Å
Cu ×1 at 0.0292 0.0358 0.0362; neighbours 3 O at 1.92–2.26 Å, 2 F at 1.99–2.10 Å
Cu ×1 at 0.9980 0.4980 0.5117; neighbours 2 O at 1.91–1.98 Å, 4 F at 2.00–2.17 Å
Cu ×1 at 0.5131 0.9995 0.4891; neighbours 1 O at 1.87 Å, 5 F at 1.95–2.29 Å
Cu ×1 at 0.2751 0.2536 0.5247; neighbours 3 O at 1.91–2.01 Å, 2 F at 2.08–2.24 Å
Cu ×1 at 0.1814 0.7378 0.9381; neighbours 2 O at 1.95–1.97 Å, 3 F at 1.96–2.27 Å
Cu ×1 at 0.4441 0.6664 0.7314; neighbours 2 O at 1.92–1.95 Å, 4 F at 1.96–2.25 Å
Cu ×1 at 0.9666 0.2356 0.7600; neighbours 3 F at 1.86–2.10 Å, 3 O at 1.98–2.35 Å
Cu ×1 at 0.2574 0.4896 0.3020; neighbours 2 O at 1.87–1.94 Å, 2 F at 1.97 Å
Cu ×1 at 0.7451 0.4779 0.7261; neighbours 2 O at 1.90–1.96 Å, 3 F at 1.97–2.34 Å
Cu ×1 at 0.0414 0.8068 0.2706; neighbours 1 O at 1.88 Å, 3 F at 1.92–1.95 Å
Cu ×1 at 0.5227 0.2633 0.2194; neighbours 4 F at 1.91–2.36 Å, 2 O at 1.92 Å
Cu ×1 at 0.7990 0.2777 0.0453; neighbours 2 O at 1.87–1.90 Å, 3 F at 2.01–2.22 Å
Cu ×1 at 0.4875 0.4805 0.9771; neighbours 2 O at 1.91–1.94 Å, 4 F at 1.97–2.27 Å
Cu ×1 at 0.7397 0.7827 0.4704; neighbours 1 O at 1.87 Å, 4 F at 1.92–2.11 Å
Cu ×1 at 0.7463 0.9697 0.2229; neighbours 2 O at 1.89–2.31 Å, 3 F at 1.91–2.00 Å
O ×1 at 0.9845 0.4708 0.7360; neighbours 4 Cu at 1.96–1.98 Å
O ×1 at 0.0637 0.0434 0.2793; neighbours 4 Cu at 1.88–2.31 Å
O ×1 at 0.5644 0.2934 0.0145; neighbours 4 Cu at 1.90–1.92 Å
O ×1 at 0.2092 0.4506 0.5027; neighbours 4 Cu at 1.91–1.94 Å
O ×1 at 0.2960 0.0155 0.0294; neighbours 4 Cu at 1.91–2.26 Å
O ×1 at 0.7198 0.9932 0.4442; neighbours 4 Cu at 1.87–2.35 Å
O ×1 at 0.5266 0.4750 0.7590; neighbours 4 Cu at 1.90–2.01 Å
O ×1 at 0.0362 0.2795 0.0727; neighbours 4 Cu at 1.87–2.34 Å
F ×1 at 0.1894 0.2375 0.7496; neighbours 3 Cu at 1.86–2.24 Å
F ×1 at 0.7210 0.2047 0.7657; neighbours 4 Cu at 1.97–2.34 Å
F ×1 at 0.5368 0.2586 0.4514; neighbours 3 Cu at 1.91–2.22 Å
F ×1 at 0.2540 0.7823 0.6942; neighbours 3 Cu at 1.88–2.17 Å
F ×1 at 0.9379 0.7397 0.9401; neighbours 3 Cu at 1.97–2.10 Å
F ×1 at 0.4349 0.4935 0.1927; neighbours 3 Cu at 1.97–2.28 Å
F ×1 at 0.3401 0.0482 0.5866; neighbours 3 Cu at 1.95–2.08 Å
F ×1 at 0.7850 0.2225 0.2647; neighbours 4 Cu at 1.91–2.20 Å
F ×1 at 0.6744 0.9068 0.9510; neighbours 2 Cu at 1.96 Å
F ×1 at 0.4961 0.7281 0.5167; neighbours 4 Cu at 1.97–2.29 Å
F ×1 at 0.7798 0.5672 0.4776; neighbours 3 Cu at 1.92–2.36 Å
F ×1 at 0.2676 0.7994 0.2497; neighbours 3 Cu at 1.94–2.27 Å
F ×1 at 0.9237 0.9698 0.7572; neighbours 3 Cu at 1.99–2.10 Å
F ×1 at 0.4045 0.6828 0.9889; neighbours 3 Cu at 1.96–2.25 Å
F ×1 at 0.9929 0.5746 0.2938; neighbours 3 Cu at 1.92–2.22 Å
F ×1 at 0.7752 0.7396 0.2289; neighbours 4 Cu at 1.95–2.27 Å
Volume 55.3 Å³ per formula unit, formation energy -6.80 eV per formula unit

---

ErAl3
Space group P6_3/mmc (No. 194), 8 atoms in the conventional cell
Cell: a = 6.121 Å, c = 4.626 Å
Er ×2 at 0.3333 0.6667 0.7500; neighbours 12 Al at 3.02–3.07 Å, 8 Er at 4.22–4.63 Å
Al ×6 at 0.1504 0.3008 0.2500; neighbours 6 Al at 2.76–2.81 Å, 4 Er at 3.02–3.07 Å
Volume 75.0 Å³ per formula unit, formation energy -1.88 eV per formula unit

---

EuSc2Se4
Space group Pnma (No. 62), 28 atoms in the conventional cell
Cell: a = 12.075 Å, b = 3.913 Å, c = 14.193 Å
Eu ×4 at 0.7384 0.2500 0.3311; neighbours 8 Se at 3.10–3.30 Å
Sc ×4 at 0.5827 0.2500 0.5965; neighbours 6 Se at 2.66–2.74 Å
Sc ×4 at 0.5574 0.2500 0.1104; neighbours 6 Se at 2.66–2.73 Å
Se ×4 at 0.3748 0.2500 0.5297; neighbours 3 Sc at 2.68–2.70 Å, 2 Eu at 3.10 Å
Se ×4 at 0.2968 0.2500 0.8386; neighbours 3 Sc at 2.73 Å, 2 Eu at 3.13 Å
Se ×4 at 0.4708 0.2500 0.2846; neighbours 3 Sc at 2.66–2.68 Å, 2 Eu at 3.25–3.30 Å
Se ×4 at 0.9088 0.7500 0.4252; neighbours 3 Sc at 2.66–2.70 Å, 2 Eu at 3.14 Å
Volume 167.7 Å³ per formula unit, formation energy -14.85 eV per formula unit